Crystal structure (calculated, machine-learned potential, ±1.2 kcal/mol per atom)

### PtTl2
Space group I4/mcm (No. 140), 12 atoms in the conventional cell
Cell: a = 7.124 Å, c = 5.434 Å
Tl ×8 at 0.8435 0.6565 0.0000; neighbours 2 Pt at 2.69 Å, 7 Tl at 3.15–3.51 Å
Pt ×4 at 0.0000 0.0000 0.0000; neighbours 4 Tl at 2.69 Å, 2 Pt at 2.72 Å
Volume 68.9 Å³ per formula unit, formation energy 0 kcal/mol